Crystal structures (computed, from a machine-learned potential, ±3 kJ/mol per atom)

Na3Zn3GaS6O24
Space group P1 (No. 1), 111 atoms in the conventional cell
Cell: a = 8.491 Å, b = 8.506 Å, c = 21.677 Å, α = 90.01 °, β = 90.18 °, γ = 119.87 °
Na: neighbours 6 to 8 O at 2.29–2.89 Å
Zn: neighbours 5 to 6 O at 1.95–2.28 Å
Ga: neighbours 6 O at 1.92–2.00 Å
S: neighbours 4 O at 1.44–1.49 Å
O: neighbours 1 S at 1.44–1.49 Å, 0 to 1 Zn at 1.95–2.28 Å, 0 to 3 Na at 2.29–2.89 Å, 0 to 1 Ga at 1.92–2.00 Å
Volume 452.5 Å³ per formula unit, formation energy -6502 kJ/mol

NaZnGaS3O12
Space group R3c (No. 161), 108 atoms in the conventional cell
Cell: a = 8.464 Å, c = 21.504 Å
Na ×6 at 0.3333 0.6667 0.1637
Zn ×6 at 0.3333 0.6667 0.0201
Ga ×6 at 0.3333 0.6667 0.3142
S ×18 at 0.2902 0.9907 0.2507
O ×18 at 0.2057 0.0075 0.3066
O ×18 at 0.4587 0.3112 0.0272
O ×18 at 0.3361 0.4782 0.0808
O ×18 at 0.2958 0.8183 0.2520
Volume 222.4 Å³ per formula unit, formation energy -3128 kJ/mol

NaZnGa3S6O24
Space group P3 (No. 143), 105 atoms in the conventional cell
Cell: a = 8.083 Å, c = 22.081 Å
Na ×1 at 0.6667 0.3333 0.0000
Na ×1 at 0.3333 0.6667 0.8361
Na ×1 at 0.3333 0.6667 0.3317
Zn ×1 at 0.6667 0.3333 0.3550
Zn ×1 at 0.6667 0.3333 0.8546
Zn ×1 at 0.3333 0.6667 0.9812
Ga ×1 at 0.6667 0.3333 0.6548
Ga ×1 at 0.6667 0.3333 0.1488
Ga ×1 at 0.3333 0.6667 0.6752
Ga ×1 at 0.3333 0.6667 0.1856
Ga ×1 at 0.3333 0.6667 0.4786
Ga ×1 at 0.0000 0.0000 0.0188
Ga ×1 at 0.0000 0.0000 0.5218
Ga ×1 at 0.0000 0.0000 0.3160
Ga ×1 at 0.0000 0.0000 0.8116
S ×3 at 0.9621 0.3378 0.2516
S ×3 at 0.9646 0.6265 0.7496
S ×3 at 0.6230 0.6613 0.5821
S ×3 at 0.6247 0.9632 0.0830
S ×3 at 0.2910 0.0043 0.9173
S ×3 at 0.2803 0.2907 0.4165
O ×3 at 0.9049 0.4193 0.3003
O ×3 at 0.8963 0.5234 0.8060
O ×3 at 0.4373 0.2502 0.7034
O ×3 at 0.4620 0.1331 0.1943
O ×3 at 0.5626 0.7546 0.6273
O ×3 at 0.5360 0.8686 0.1402
O ×3 at 0.0956 0.5832 0.0337
O ×3 at 0.1144 0.4840 0.5256
O ×3 at 0.2228 0.0683 0.9694
O ×3 at 0.1810 0.2128 0.4739
O ×3 at 0.7720 0.9144 0.3659
O ×3 at 0.8184 0.7861 0.8604
O ×3 at 0.7594 0.1858 0.4073
O ×3 at 0.6265 0.5021 0.9168
O ×3 at 0.5841 0.4738 0.6029
O ×3 at 0.7076 0.1716 0.0910
O ×3 at 0.4081 0.5269 0.7294
O ×3 at 0.2912 0.8291 0.2431
O ×3 at 0.2358 0.8022 0.9219
O ×3 at 0.3636 0.5005 0.4197
O ×3 at 0.0774 0.8564 0.0707
O ×3 at 0.9569 0.1718 0.5725
O ×3 at 0.9202 0.1428 0.2649
O ×3 at 0.0447 0.8329 0.7583
Volume 416.5 Å³ per formula unit, formation energy -6020 kJ/mol

NaGaSe2O6
Space group Pnma (No. 62), 40 atoms in the conventional cell
Cell: a = 12.364 Å, b = 5.295 Å, c = 7.766 Å
Na ×4 at 0.3867 0.2500 0.4878
Ga ×4 at 0.3998 0.7500 0.7996
Se ×4 at 0.5673 0.2500 0.7902
Se ×4 at 0.2066 0.7500 0.5117
O ×4 at 0.5169 0.2500 0.9912
O ×8 at 0.4994 0.0063 0.6991
O ×4 at 0.3396 0.7500 0.5652
O ×8 at 0.2108 1.0000 0.3748
Volume 127.1 Å³ per formula unit, formation energy -1450 kJ/mol

NaGaSi2O6
Space group C2/c (No. 15), 40 atoms in the conventional cell
Cell: a = 9.520 Å, b = 8.661 Å, c = 5.256 Å, β = 107.74 °
Na ×4 at 0.5000 0.2003 0.7500
Ga ×4 at 0.5000 0.5973 0.7500
Si ×8 at 0.2915 0.0913 0.2335
O ×8 at 0.6467 0.0095 0.4905
O ×8 at 0.6412 0.2597 0.1969
O ×8 at 0.8881 0.9218 0.8658
Volume 103.2 Å³ per formula unit, formation energy -2754 kJ/mol

Na3Ga3Si3O16
Space group R3c (No. 161), 150 atoms in the conventional cell
Cell: a = 12.931 Å, c = 15.533 Å
Na ×18 at 0.1343 0.2732 0.5668
Ga ×18 at 0.2440 0.0044 0.2435
Si ×18 at 0.4161 0.3321 0.5753
O ×18 at 0.0882 0.8931 0.2384
O ×18 at 0.9952 0.2905 0.6436
O ×18 at 0.2965 0.2853 0.6332
O ×18 at 0.1810 0.3861 0.4469
O ×6 at 0.0000 0.0000 0.0251
O ×18 at 0.2660 0.5510 0.6926
Volume 374.9 Å³ per formula unit, formation energy -4936 kJ/mol